# Relaxed crystal structure (computed, ±3 kJ/mol per atom)

### Li4Ni2Fe3O10
Space group P1 (No. 1), 19 atoms in the conventional cell
Cell: a = 5.005 Å, b = 5.037 Å, c = 7.617 Å, α = 71.02 °, β = 71.14 °, γ = 79.52 °
Li ×1 at 0.2234 0.5133 0.5748; neighbours 6 O at 1.94–2.29 Å
Li ×1 at 0.5033 0.0124 0.4945; neighbours 6 O at 2.02–2.22 Å
Li ×1 at 0.7948 0.4860 0.4097; neighbours 6 O at 2.02–2.21 Å
Li ×1 at 0.6266 0.5120 0.7696; neighbours 6 O at 1.97–2.45 Å
Fe ×1 at 0.9971 0.5015 0.0082; neighbours 6 O at 1.98–2.05 Å
Fe ×1 at 0.3085 0.0031 0.8866; neighbours 6 O at 1.93–2.11 Å
Fe ×1 at 0.6764 0.0066 0.1180; neighbours 6 O at 1.91–2.13 Å
Ni ×1 at 0.0973 0.9881 0.3073; neighbours 6 O at 1.84–2.00 Å
Ni ×1 at 0.9001 0.9962 0.6938; neighbours 6 O at 1.83–2.17 Å
O ×1 at 0.0373 0.7727 0.1463; neighbours 1 Ni at 2.00 Å, 3 Fe at 2.00–2.11 Å, 1 Li at 2.18 Å
O ×1 at 0.1187 0.1978 0.4622; neighbours 2 Ni at 1.83–1.86 Å, 3 Li at 2.02–2.24 Å
O ×1 at 0.3226 0.2210 0.0666; neighbours 1 Ni at 1.94 Å, 3 Fe at 1.98–2.04 Å, 1 Li at 2.45 Å
O ×1 at 0.2295 0.7516 0.7657; neighbours 2 Fe at 1.95–2.00 Å, 1 Ni at 1.99 Å, 3 Li at 2.13–2.22 Å
O ×1 at 0.4319 0.7808 0.3443; neighbours 1 Ni at 1.86 Å, 1 Fe at 1.91 Å, 3 Li at 1.94–2.21 Å
O ×1 at 0.5594 0.2322 0.6608; neighbours 1 Fe at 1.93 Å, 1 Ni at 1.93 Å, 4 Li at 1.97–2.12 Å
O ×1 at 0.7833 0.2367 0.2474; neighbours 1 Ni at 1.90 Å, 2 Fe at 1.98 Å, 2 Li at 2.05–2.07 Å
O ×1 at 0.6755 0.7788 0.9321; neighbours 1 Ni at 1.90 Å, 3 Fe at 2.03–2.09 Å, 1 Li at 2.19 Å
O ×1 at 0.8756 0.7635 0.5301; neighbours 2 Ni at 1.84–2.01 Å, 4 Li at 2.01–2.09 Å
O ×1 at 0.9478 0.2524 0.8611; neighbours 3 Fe at 2.02–2.13 Å, 2 Li at 2.04–2.29 Å, 1 Ni at 2.17 Å
Volume 171.2 Å³ per formula unit, formation energy -3034 kJ/mol